Reaction energies between solids at 0 K (computed, machine-learned potential)

3 BaF2 + 2 YI3 = 3 BaI2 + 2 YF3   -4.09 ± 0.12 eV
3 CdBr2 + 2 ScI3 = 3 CdI2 + 2 ScBr3   -1.25 ± 0.12 eV
2 AlI3 + Sc2O3 = Al2O3 + 2 ScI3   -1.65 ± 0.2 eV
2 BaSe + ZrBr4 = 2 BaBr2 + ZrSe2   -3.26 ± 0.3 eV

3 CdF2 + 2 NdN = Cd3N2 + 2 NdF3
Formation energies (kcal/mol): CdF2 -168.6; NdN -72.8; Cd3N2 54.6; NdF3 -406.1.
ΔE = 1×(54.6) + 2×(-406.1) − 3×(-168.6) − 2×(-72.8) ≈ -106 ± 10 kcal/mol

3 MgS + La2Se3 = 3 MgSe + La2S3
Formation energies (kcal/mol): MgS -80.5; La2Se3 -265.5; MgSe -70.2; La2S3 -287.1.
ΔE = 3×(-70.2) + 1×(-287.1) − 3×(-80.5) − 1×(-265.5) ≈ 9 ± 8 kcal/mol

Al2Te3 + Y2S3 = Al2S3 + Y2Te3
Formation energies (kcal/mol): Al2Te3 -65.2; Y2S3 -280.9; Al2S3 -152.5; Y2Te3 -194.0.
ΔE = 1×(-152.5) + 1×(-194.0) − 1×(-65.2) − 1×(-280.9) ≈ 0 ± 7 kcal/mol

2 Na3N + 3 BeTe = 3 Na2Te + Be3N2
Formation energies (kcal/mol): Na3N 19; BeTe -26; Na2Te -77; Be3N2 -144.
ΔE = 3×(-77) + 1×(-144) − 2×(19) − 3×(-26) = -335 ± 11 kcal/mol

2 GaI3 + La2S3 ⟶ Ga2S3 + 2 LaI3   -114 ± 30 kJ/mol
3 Rb2Te + 2 YI3 ⟶ 6 RbI + Y2Te3   -531 ± 50 kJ/mol

Li2Te + MgBr2 ⟶ 2 LiBr + MgTe
Formation energies (eV): Li2Te -3.604; MgBr2 -5.306; LiBr -3.573; MgTe -2.151.
ΔE = 2×(-3.573) + 1×(-2.151) − 1×(-3.604) − 1×(-5.306) ≈ -0.39 ± 0.18 eV

CaCl2 + ZnS ⟶ CaS + ZnCl2
Formation energies (eV): CaCl2 -8.30; ZnS -2.09; CaS -4.93; ZnCl2 -4.35.
ΔE = 1×(-4.93) + 1×(-4.35) − 1×(-8.30) − 1×(-2.09) = 1.11 ± 0.11 eV

3 AgCl + NdN → Ag3N + NdCl3   -0.33 ± 0.3 eV
3 K2O + 2 NdBr3 → 6 KBr + Nd2O3   -14.45 ± 0.3 eV
CaSe + BaO → CaO + BaSe   -1.02 ± 0.12 eV
3 Ag2O + 2 LaBr3 → 6 AgBr + La2O3   -4.99 ± 0.3 eV
2 Sr3N2 + 3 HfCl4 → 6 SrCl2 + Hf3N4   -27.30 ± 0.9 eV
Sr3N2 + La2Te3 → 3 SrTe + 2 LaN   -5.66 ± 0.3 eV
Na2O + MgI2 → 2 NaI + MgO   -4.17 ± 0.1 eV
3 CaI2 + Ga2S3 → 3 CaS + 2 GaI3   1.61 ± 0.3 eV
2 Lu2S3 + 3 HfCl4 → 4 LuCl3 + 3 HfS2   -0.96 ± 0.6 eV
3 NaBr + AlN → Na3N + AlBr3   9.96 ± 0.3 eV

3 SrF2 + 2 AlI3 ⟶ 3 SrI2 + 2 AlF3
Formation energies (kJ/mol): SrF2 -1232; AlI3 -303; SrI2 -568; AlF3 -1515.
ΔE = 3×(-568) + 2×(-1515) − 3×(-1232) − 2×(-303) = -432 ± 12 kJ/mol

2 Lu2Te3 + 3 ZrF4 ⟶ 4 LuF3 + 3 ZrTe2
Formation energies (kJ/mol): Lu2Te3 -761.08; ZrF4 -1918.82; LuF3 -1683.22; ZrTe2 -297.12.
ΔE = 4×(-1683.22) + 3×(-297.12) − 2×(-761.08) − 3×(-1918.82) ≈ -346 ± 70 kJ/mol

3 Cs2O + 2 GaBr3 ⟶ 6 CsBr + Ga2O3
Formation energies (kJ/mol): Cs2O -339.2; GaBr3 -373.4; CsBr -400.1; Ga2O3 -1098.8.
ΔE = 6×(-400.1) + 1×(-1098.8) − 3×(-339.2) − 2×(-373.4) ≈ -1735 ± 30 kJ/mol

2 Al2O3 + 3 HfBr4 ⟶ 4 AlBr3 + 3 HfO2
Formation energies (kJ/mol): Al2O3 -1684.9; HfBr4 -708.7; AlBr3 -497.3; HfO2 -1122.2.
ΔE = 4×(-497.3) + 3×(-1122.2) − 2×(-1684.9) − 3×(-708.7) ≈ 140 ± 40 kJ/mol

Rb2O + CaCl2 ⟶ 2 RbCl + CaO
Formation energies (kJ/mol): Rb2O -323.97; CaCl2 -800.86; RbCl -436.05; CaO -635.27.
ΔE = 2×(-436.05) + 1×(-635.27) − 1×(-323.97) − 1×(-800.86) ≈ -383 ± 10 kJ/mol

3 ZnI2 + Ga2Te3 ⟶ 3 ZnTe + 2 GaI3
Formation energies (kJ/mol): ZnI2 -217.14; Ga2Te3 -197.24; ZnTe -117.17; GaI3 -224.81.
ΔE = 3×(-117.17) + 2×(-224.81) − 3×(-217.14) − 1×(-197.24) ≈ 48 ± 40 kJ/mol

Cd3N2 + 2 LuCl3 ⟶ 3 CdCl2 + 2 LuN
Formation energies (kJ/mol): Cd3N2 228; LuCl3 -953; CdCl2 -394; LuN -387.
ΔE = 3×(-394) + 2×(-387) − 1×(228) − 2×(-953) = -278 ± 40 kJ/mol

2 K3N + Sc2S3 ⟶ 3 K2S + 2 ScN
Formation energies (kJ/mol): K3N 185.98; Sc2S3 -1068.44; K2S -362.88; ScN -412.13.
ΔE = 3×(-362.88) + 2×(-412.13) − 2×(185.98) − 1×(-1068.44) ≈ -1216 ± 40 kJ/mol

2 KF + BeTe ⟶ K2Te + BeF2
Formation energies (kJ/mol): KF -568; BeTe -108; K2Te -343; BeF2 -1035.
ΔE = 1×(-343) + 1×(-1035) − 2×(-568) − 1×(-108) = -134 ± 17 kJ/mol

MgF2 + CaO ⟶ MgO + CaF2
Formation energies (kJ/mol): MgF2 -1127.3; CaO -635.3; MgO -603.7; CaF2 -1232.7.
ΔE = 1×(-603.7) + 1×(-1232.7) − 1×(-1127.3) − 1×(-635.3) ≈ -74 ± 8 kJ/mol